SrO with oxides of group 13 (calculated, from a machine-learned potential, ±0.18 eV)

element: B, Al, Ga, Tl
reaction: B2O3 + 3 SrO -> Sr3B2O6, Al2O3 + 3 SrO -> Sr3Al2O6, Ga2O3 + 3 SrO -> Sr3Ga2O6, Tl2O3 + 3 SrO -> Tl2Sr3O6
reaction energy per formula unit formed (eV): -3.48, -1.00, -1.00, -0.57